Crystal structures (computed, ±0.03 eV/atom)

Cr4Zr3NbF24
Space group Pm (No. 6), 32 atoms in the conventional cell
Cell: a = 5.845 Å, b = 8.031 Å, c = 11.629 Å, β = 90.06 °
Zr ×1 at 0.2257 0.5000 0.6265; neighbours 6 F at 1.96–2.03 Å
Zr ×1 at 0.7264 0.0000 0.8744; neighbours 6 F at 1.96–2.04 Å
Zr ×1 at 0.7738 0.0000 0.3732; neighbours 6 F at 1.96–2.03 Å
Nb ×1 at 0.2730 0.5000 0.1259; neighbours 6 F at 1.89–2.04 Å
Cr ×1 at 0.7501 0.5000 0.3753; neighbours 6 F at 1.99–2.35 Å
Cr ×1 at 0.7461 0.5000 0.8777; neighbours 6 F at 2.00–2.26 Å
Cr ×1 at 0.2473 0.0000 0.6240; neighbours 6 F at 2.00–2.28 Å
Cr ×1 at 0.2531 0.0000 0.1239; neighbours 6 F at 2.00–2.28 Å
F ×1 at 0.4540 0.5000 0.7504; neighbours 1 Zr at 1.96 Å, 1 Cr at 2.26 Å
F ×1 at 0.0643 0.5000 0.2497; neighbours 1 Nb at 1.89 Å, 1 Cr at 2.35 Å
F ×1 at 0.5472 0.0000 0.2493; neighbours 1 Zr at 1.96 Å, 1 Cr at 2.25 Å
F ×1 at 0.9551 0.0000 0.7510; neighbours 1 Zr at 1.96 Å, 1 Cr at 2.26 Å
F ×1 at 0.4567 0.5000 0.5034; neighbours 1 Zr at 1.97 Å, 1 Cr at 2.27 Å
F ×1 at 0.0399 0.5000 0.0042; neighbours 1 Nb at 1.96 Å, 1 Cr at 2.26 Å
F ×1 at 0.5438 0.0000 0.4967; neighbours 1 Zr at 1.97 Å, 1 Cr at 2.28 Å
F ×1 at 0.9540 0.0000 0.9984; neighbours 1 Zr at 1.96 Å, 1 Cr at 2.28 Å
F ×2 at 0.7714 0.2510 0.3734; neighbours 1 Cr at 2.00 Å, 1 Zr at 2.02 Å
F ×2 at 0.7292 0.7487 0.8753; neighbours 1 Cr at 2.00 Å, 1 Zr at 2.02 Å
F ×2 at 0.2301 0.7504 0.6259; neighbours 1 Cr at 2.01 Å, 1 Zr at 2.01 Å
F ×2 at 0.2692 0.2498 0.1249; neighbours 1 Cr at 2.01 Å, 1 Nb at 2.01 Å
F ×1 at 0.9726 0.5000 0.5066; neighbours 1 Cr at 2.00 Å, 1 Zr at 2.03 Å
F ×1 at 0.5121 0.5000 0.0080; neighbours 1 Nb at 1.96 Å, 1 Cr at 2.04 Å
F ×1 at 0.0266 0.0000 0.4929; neighbours 1 Cr at 2.00 Å, 1 Zr at 2.03 Å
F ×1 at 0.4704 0.0000 0.9912; neighbours 1 Cr at 2.00 Å, 1 Zr at 2.02 Å
F ×1 at 0.9721 0.5000 0.7463; neighbours 1 Cr at 2.02 Å, 1 Zr at 2.03 Å
F ×1 at 0.5324 0.5000 0.2436; neighbours 1 Cr at 1.99 Å, 1 Nb at 2.04 Å
F ×1 at 0.0293 0.0000 0.2548; neighbours 1 Cr at 2.01 Å, 1 Zr at 2.03 Å
F ×1 at 0.4742 0.0000 0.7535; neighbours 1 Cr at 2.01 Å, 1 Zr at 2.04 Å
Volume 545.9 Å³ per formula unit, formation energy -3.334 eV/atom

---

TlNiCrF6
Space group Imma (No. 74), 36 atoms in the conventional cell
Cell: a = 7.143 Å, b = 7.236 Å, c = 10.179 Å
Tl ×4 at 0.0000 0.7500 0.0953; neighbours 1 F at 2.69 Å
Cr ×4 at 0.0000 0.0000 0.5000; neighbours 6 F at 1.89–1.91 Å
Ni ×4 at 0.2500 0.2500 0.2500; neighbours 6 F at 1.97–1.99 Å
F ×4 at 0.5000 0.7500 0.0611; neighbours 2 Cr at 1.91 Å
F ×4 at 0.0000 0.2500 0.1693; neighbours 2 Ni at 1.97 Å, 1 Tl at 2.69 Å
F ×16 at 0.3084 0.9512 0.8773; neighbours 1 Cr at 1.89 Å, 1 Ni at 1.99 Å
Volume 131.5 Å³ per formula unit, formation energy -2.505 eV/atom

---

Cr4OF11
Space group P1 (No. 1), 16 atoms in the conventional cell
Cell: a = 4.894 Å, b = 5.193 Å, c = 7.181 Å, α = 95.19 °, β = 90.22 °, γ = 90.60 °
Cr ×1 at 0.5007 0.4999 0.4989; neighbours 6 F at 1.89 Å
Cr ×1 at 0.4959 0.4949 0.9980; neighbours 5 F at 1.90 Å, 1 O at 1.92 Å
Cr ×1 at 0.0006 0.0003 0.5000; neighbours 6 F at 1.89–1.91 Å
Cr ×1 at 0.0137 0.0212 0.0038; neighbours 1 O at 1.69 Å, 5 F at 1.89–1.98 Å
O ×1 at 0.1804 0.3026 0.0655; neighbours 2 Cr at 1.69–1.92 Å
F ×1 at 0.1300 0.0020 0.7508; neighbours 2 Cr at 1.90 Å
F ×1 at 0.1841 0.6838 0.4372; neighbours 2 Cr at 1.90 Å
F ×1 at 0.3177 0.1817 0.4334; neighbours 2 Cr at 1.89 Å
F ×1 at 0.3069 0.8100 0.0631; neighbours 2 Cr at 1.89–1.91 Å
F ×1 at 0.3722 0.4960 0.7475; neighbours 2 Cr at 1.90 Å
F ×1 at 0.6249 0.4991 0.2491; neighbours 2 Cr at 1.90 Å
F ×1 at 0.6876 0.1814 0.9342; neighbours 2 Cr at 1.89 Å
F ×1 at 0.6837 0.8176 0.5646; neighbours 2 Cr at 1.89 Å
F ×1 at 0.8172 0.3168 0.5628; neighbours 2 Cr at 1.90 Å
F ×1 at 0.8111 0.6929 0.9409; neighbours 2 Cr at 1.91–1.98 Å
F ×1 at 0.8734 0.0000 0.2501; neighbours 2 Cr at 1.90 Å
Volume 181.7 Å³ per formula unit, formation energy -2.815 eV/atom

---

CrOF
Space group Pmmn (No. 59), 6 atoms in the conventional cell, origin choice 2
Cell: a = 2.979 Å, b = 3.870 Å, c = 5.637 Å
Cr ×2 at 0.2500 0.2500 0.6516; neighbours 2 F at 1.93 Å, 4 O at 1.97 Å
O ×2 at 0.7500 0.2500 0.4184; neighbours 4 Cr at 1.97 Å
F ×2 at 0.7500 0.2500 0.8697; neighbours 2 Cr at 1.93 Å
Volume 32.5 Å³ per formula unit, formation energy -2.583 eV/atom

---

Cr4OF11
Space group P1 (No. 1), 16 atoms in the conventional cell
Cell: a = 4.915 Å, b = 5.233 Å, c = 7.097 Å, α = 84.98 °, β = 89.65 °, γ = 89.95 °
Cr ×1 at 0.0004 0.9992 0.5011; neighbours 6 F at 1.88–1.91 Å
Cr ×1 at 0.9975 0.0004 0.0006; neighbours 6 F at 1.89 Å
Cr ×1 at 0.5087 0.4993 0.4819; neighbours 1 O at 1.69 Å, 5 F at 1.90–1.97 Å
Cr ×1 at 0.4970 0.4999 0.0028; neighbours 5 F at 1.90 Å, 1 O at 1.93 Å
O ×1 at 0.6277 0.5009 0.2580; neighbours 2 Cr at 1.69–1.93 Å
F ×1 at 0.8650 0.0016 0.2519; neighbours 2 Cr at 1.89 Å
F ×1 at 0.3819 0.4998 0.7460; neighbours 2 Cr at 1.91–1.97 Å
F ×1 at 0.1305 0.9990 0.7504; neighbours 2 Cr at 1.88 Å
F ×1 at 0.8128 0.3138 0.9384; neighbours 2 Cr at 1.89 Å
F ×1 at 0.8115 0.6879 0.5637; neighbours 2 Cr at 1.89–1.91 Å
F ×1 at 0.6875 0.1888 0.5663; neighbours 2 Cr at 1.90 Å
F ×1 at 0.6842 0.8146 0.9382; neighbours 2 Cr at 1.90 Å
F ×1 at 0.3106 0.1853 0.0656; neighbours 2 Cr at 1.90 Å
F ×1 at 0.3136 0.8109 0.4354; neighbours 2 Cr at 1.90 Å
F ×1 at 0.1892 0.3122 0.4347; neighbours 2 Cr at 1.90 Å
F ×1 at 0.1818 0.6863 0.0650; neighbours 2 Cr at 1.90 Å
Volume 181.8 Å³ per formula unit, formation energy -2.814 eV/atom

---

Cr3O2F2
Space group P2_1/c (No. 14), 14 atoms in the conventional cell
Cell: a = 5.874 Å, b = 6.382 Å, c = 5.482 Å, β = 117.43 °
Cr ×2 at 0.5000 0.5000 0.5000; neighbours 2 O at 1.99 Å, 2 F at 2.01 Å
Cr ×4 at 0.0358 0.3805 0.7918; neighbours 3 O at 2.00–2.04 Å, 2 F at 2.09–2.43 Å
O ×4 at 0.8147 0.6256 0.7980; neighbours 4 Cr at 1.99–2.04 Å
F ×4 at 0.7511 0.3814 0.3826; neighbours 3 Cr at 2.01–2.43 Å
Volume 91.2 Å³ per formula unit, formation energy -2.092 eV/atom

---

Crystal structures (±0.03 eV per atom)

### CrOF4
Space group P2_1/c (No. 14), 48 atoms in the conventional cell
Cell: a = 5.396 Å, b = 16.138 Å, c = 7.252 Å, β = 90.31 °
Cr ×4 at 0.3266 0.1517 0.5066
Cr ×4 at 0.1619 0.6144 0.6137
O ×4 at 0.3623 0.9245 0.9889
O ×4 at 0.1182 0.3573 0.8610
F ×4 at 0.3561 0.6682 0.7742
F ×4 at 0.4159 0.8644 0.6286
F ×4 at 0.3793 0.2568 0.5098
F ×4 at 0.3483 0.0532 0.5961
F ×4 at 0.1359 0.5391 0.7828
F ×4 at 0.1205 0.7090 0.5086
F ×4 at 0.1060 0.0780 0.9917
F ×4 at 0.1363 0.1730 0.7060
Volume 78.9 Å³ per formula unit, formation energy -11.48 eV per formula unit

### Cr4OF11
Space group P1 (No. 1), 32 atoms in the conventional cell
Cell: a = 4.891 Å, b = 5.192 Å, c = 16.359 Å, α = 87.73 °, β = 81.48 °, γ = 62.33 °
Cr ×1 at 0.7443 0.6349 0.8706
Cr ×1 at 0.7550 0.1267 0.3765
Cr ×1 at 0.5024 0.7529 0.2503
Cr ×1 at 0.4984 0.2201 0.7530
Cr ×1 at 0.2406 0.8475 0.6243
Cr ×1 at 0.2502 0.3790 0.1241
Cr ×1 at 0.0087 0.5007 0.5036
Cr ×1 at 0.9984 0.0055 0.9979
O ×1 at 0.4818 0.9494 0.8105
O ×1 at 0.0586 0.6612 0.5988
F ×1 at 0.4360 0.7865 0.9664
F ×1 at 0.0072 0.8135 0.4393
F ×1 at 0.9978 0.3199 0.9356
F ×1 at 0.0646 0.9715 0.2818
F ×1 at 0.0599 0.4696 0.7783
F ×1 at 0.4388 0.6000 0.1554
F ×1 at 0.4337 0.0895 0.6560
F ×1 at 0.4455 0.2802 0.4711
F ×1 at 0.9358 0.8514 0.9032
F ×1 at 0.5017 0.4383 0.3132
F ×1 at 0.5009 0.5563 0.6884
F ×1 at 0.0615 0.1580 0.0931
F ×1 at 0.5660 0.9057 0.3450
F ×1 at 0.5578 0.4064 0.8412
F ×1 at 0.5648 0.7112 0.5327
F ×1 at 0.9402 0.5339 0.2187
F ×1 at 0.9446 0.3448 0.4076
F ×1 at 0.9363 0.0230 0.7202
F ×1 at 0.9972 0.6907 0.0612
F ×1 at 0.0080 0.1803 0.5647
F ×1 at 0.5033 0.0675 0.1874
F ×1 at 0.5600 0.2238 0.0297
Volume 181.9 Å³ per formula unit, formation energy -45.07 eV per formula unit

### Cr4OF11
Space group C2 (No. 5), 64 atoms in the conventional cell
Cell: a = 9.235 Å, b = 4.889 Å, c = 16.578 Å, β = 103.69 °
Cr ×4 at 0.6865 0.7119 0.0673
Cr ×4 at 0.6870 0.1867 0.5632
Cr ×4 at 0.0608 0.1867 0.6897
Cr ×4 at 0.5655 0.1825 0.1830
O ×4 at 0.6622 0.8689 0.1539
F ×4 at 0.7174 0.5072 0.9694
F ×4 at 0.8754 0.5650 0.1220
F ×2 at 0.0000 0.8138 0.5000
F ×2 at 0.5000 0.8295 0.0000
F ×4 at 0.1554 0.8729 0.6580
F ×4 at 0.0282 0.0021 0.7841
F ×4 at 0.5333 0.0006 0.2789
F ×4 at 0.7184 0.0003 0.4683
F ×4 at 0.8738 0.0597 0.6262
F ×4 at 0.7523 0.3120 0.2469
F ×4 at 0.0926 0.3730 0.5947
F ×4 at 0.5950 0.3806 0.0894
Volume 181.8 Å³ per formula unit, formation energy -45.06 eV per formula unit

### Cr2O5F2
Space group P-42_1c (No. 114), 36 atoms in the conventional cell
Cell: a = 7.915 Å, c = 9.045 Å
Cr ×8 at 0.1025 0.3294 0.3634
O ×4 at 0.0000 0.5000 0.7754
O ×8 at 0.0031 0.7247 0.5036
O ×8 at 0.1030 0.1789 0.2504
F ×8 at 0.1224 0.1948 0.9147
Volume 141.7 Å³ per formula unit, formation energy -15.10 eV per formula unit

### CrPO4F
Space group Pna2_1 (No. 33), 56 atoms in the conventional cell
Cell: a = 12.308 Å, b = 6.032 Å, c = 10.312 Å
Cr ×4 at 0.8943 0.9873 0.2503
Cr ×4 at 0.7456 0.2413 0.0021
P ×4 at 0.3083 0.0090 0.2483
P ×4 at 0.9965 0.1720 0.9997
O ×4 at 0.9925 0.0081 0.1106
O ×4 at 0.0023 0.0372 0.8691
O ×4 at 0.7607 0.0346 0.8695
O ×4 at 0.2312 0.0521 0.1337
O ×4 at 0.5959 0.1773 0.0097
O ×4 at 0.6193 0.1905 0.7158
O ×4 at 0.3836 0.2060 0.2683
O ×4 at 0.3942 0.1865 0.9884
F ×4 at 0.7748 0.0203 0.1254
F ×4 at 0.2168 0.0333 0.8802
Volume 95.7 Å³ per formula unit, formation energy -15.97 eV per formula unit

### CrVP2O8F2
Space group P-1 (No. 2), 14 atoms in the conventional cell
Cell: a = 4.985 Å, b = 5.120 Å, c = 7.157 Å, α = 110.38 °, β = 107.62 °, γ = 93.73 °
V ×1 at 0.0000 0.0000 0.0000
Cr ×1 at 0.5000 0.5000 0.5000
P ×2 at 0.4168 0.1286 0.7510
O ×2 at 0.2556 0.1340 0.9086
O ×2 at 0.3354 0.8365 0.5786
O ×2 at 0.3500 0.3654 0.6781
O ×2 at 0.2573 0.8110 0.1145
F ×2 at 0.1459 0.3157 0.2596
Volume 160.2 Å³ per formula unit, formation energy -34.18 eV per formula unit